Crystal structure (calculated, from a machine-learned potential, ±5 kJ/mol per atom)

MgSc2Au
Space group Fm-3m (No. 225), 16 atoms in the conventional cell
Cell: a = 6.846 Å
Mg ×4 at 0.5000 0.5000 0.0000
Sc ×8 at 0.2500 0.7500 0.2500
Au ×4 at 0.5000 0.5000 0.5000
Volume 80.2 Å³ per formula unit, formation energy -155 kJ/mol